## Relaxed crystal structures (computed, ±3 kJ/mol per atom)

K3NaMnCl6
Space group R-3c (No. 167), 66 atoms in the conventional cell
Cell: a = 11.928 Å, c = 13.797 Å
K ×18 at 0.6220 0.6220 0.2500; neighbours 8 Cl at 3.16–3.30 Å
Na ×6 at 0.6667 0.3333 0.0833; neighbours 6 Cl at 2.81 Å
Mn ×6 at 0.6667 0.3333 0.3333; neighbours 6 Cl at 2.54 Å
Cl ×36 at 0.8219 0.5162 0.2236; neighbours 1 Mn at 2.54 Å, 1 Na at 2.81 Å, 4 K at 3.16–3.30 Å
Volume 283.3 Å³ per formula unit, formation energy −2248 kJ/mol
Same arrangement of atoms: Sr3YRhO6, Sr3MgPtO6, Ca3NiMnO6, Sr3CdPtO6

---

K2MnNb6Cl18
Space group R-3 (No. 148), 81 atoms in the conventional cell
Cell: a = 9.086 Å, c = 25.117 Å
K ×6 at 0.6667 0.3333 0.0555; neighbours 12 Cl at 3.39–3.44 Å
Mn ×3 at 0.0000 0.0000 0.0000; neighbours 6 Cl at 2.57 Å
Nb ×18 at 0.2918 0.4640 0.1194; neighbours 5 Cl at 2.44–2.61 Å
Cl ×18 at 0.0496 0.2395 0.1675; neighbours 2 Nb at 2.44 Å, 1 K at 3.41 Å
Cl ×18 at 0.7880 0.0358 0.0587; neighbours 1 Mn at 2.57 Å, 1 Nb at 2.61 Å, 1 K at 3.39 Å
Cl ×18 at 0.3816 0.9034 0.0549; neighbours 2 Nb at 2.45 Å, 2 K at 3.40–3.44 Å
Volume 598.6 Å³ per formula unit, formation energy −4292 kJ/mol
Same arrangement of atoms: Tl2Nb6VCl18, Cs2PbNb6Cl18

---

KMnZr6Cl14
Space group Cmce (No. 64), 88 atoms in the conventional cell
Cell: a = 14.266 Å, b = 12.786 Å, c = 11.708 Å
K ×4 at 0.5000 0.5000 0.5000; neighbours 12 Cl at 3.46–3.68 Å
Zr ×8 at 0.5000 0.3480 0.8834; neighbours 5 Cl at 2.56–2.82 Å
Zr ×16 at 0.8777 0.5760 0.6179; neighbours 5 Cl at 2.54–2.64 Å
Mn ×4 at 0.5000 0.0000 0.5000
Cl ×16 at 0.3767 0.2472 0.5036; neighbours 2 Zr at 2.56 Å, 1 K at 3.68 Å
Cl ×8 at 0.7446 0.5000 0.5000; neighbours 2 Zr at 2.54 Å, 1 K at 3.49 Å
Cl ×8 at 0.7500 0.6641 0.7500; neighbours 2 Zr at 2.64 Å
Cl ×8 at 0.5000 0.1585 0.7605; neighbours 3 Zr at 2.64–2.82 Å, 1 K at 3.46 Å
Cl ×16 at 0.3765 0.4187 0.7448; neighbours 2 Zr at 2.56 Å, 1 K at 3.52 Å
Volume 533.9 Å³ per formula unit, formation energy −4049 kJ/mol

* * *

## Relaxed crystal structure (±0.03 eV/atom)

### K3MoCl6
Space group P2_1/c (No. 14), 40 atoms in the conventional cell
Cell: a = 12.572 Å, b = 7.496 Å, c = 11.917 Å, β = 108.28 °
K ×4 at 0.8173 0.0691 0.2658; neighbours 8 Cl at 2.98–3.64 Å
K ×4 at 0.8185 0.5710 0.1145; neighbours 8 Cl at 3.10–3.38 Å
K ×4 at 0.5941 0.5555 0.3544; neighbours 9 Cl at 3.15–3.71 Å
Mo ×2 at 0.5000 0.5000 0.0000; neighbours 6 Cl at 2.43–2.47 Å
Mo ×2 at 0.0000 0.5000 0.5000; neighbours 6 Cl at 2.44 Å
Cl ×4 at 0.6209 0.9978 0.3761; neighbours 1 Mo at 2.43 Å, 4 K at 3.17–3.34 Å
Cl ×4 at 0.8500 0.2968 0.5066; neighbours 1 Mo at 2.44 Å, 4 K at 3.12–3.71 Å
Cl ×4 at 0.0001 0.3662 0.3120; neighbours 1 Mo at 2.45 Å, 4 K at 3.10–3.13 Å
Cl ×4 at 0.6314 0.3200 0.1511; neighbours 1 Mo at 2.43 Å, 4 K at 2.98–3.44 Å
Cl ×4 at 0.8514 0.7926 0.8939; neighbours 1 Mo at 2.45 Å, 4 K at 3.07–3.38 Å
Cl ×4 at 0.5934 0.7260 0.5987; neighbours 1 Mo at 2.47 Å, 5 K at 3.17–3.64 Å
Volume 266.6 Å³ per formula unit, formation energy -1.832 eV/atom